Crystal structures (calculated, ±0.05 eV per atom)

C3H9N4O3S
Space group P-1 (No. 2), 40 atoms in the conventional cell
Cell: a = 6.922 Å, b = 7.164 Å, c = 7.824 Å, α = 111.95 °, β = 90.69 °, γ = 90.87 °
H ×2 at 0.1513 0.2717 0.6031
H ×2 at 0.1133 0.3581 0.4198
H ×2 at 0.9279 0.4025 0.1245
H ×2 at 0.2614 0.9231 0.0755
H ×2 at 0.6158 0.3066 0.3437
H ×2 at 0.3982 0.6236 0.4165
H ×2 at 0.1359 0.4937 0.1418
H ×2 at 0.3026 0.7986 0.2742
H ×2 at 0.1784 0.1702 0.1344
C ×2 at 0.7081 0.0970 0.4428
C ×2 at 0.5630 0.4480 0.0520
C ×2 at 0.2175 0.0822 0.3463
S ×2 at 0.2427 0.0822 0.7616
N ×2 at 0.6437 0.2761 0.4587
N ×2 at 0.7280 0.0778 0.6111
N ×2 at 0.1582 0.2531 0.4684
N ×2 at 0.2294 0.0587 0.1716
O ×2 at 0.5050 0.4478 0.2013
O ×2 at 0.2824 0.6305 0.0260
O ×2 at 0.0477 0.4263 0.1973
Volume 179.9 Å³ per formula unit, formation energy -10.14 eV per formula unit

CH6N3O3S
Space group P6_3mc (No. 186), 56 atoms in the conventional cell
Cell: a = 7.473 Å, c = 11.776 Å
H ×12 at 0.6177 0.6922 0.7430
H ×12 at 0.7153 0.7411 0.9979
C ×2 at 0.0000 0.0000 0.9993
C ×2 at 0.6667 0.3333 0.2455
S ×2 at 0.6667 0.3333 0.7706
S ×2 at 0.6667 0.3333 0.9507
N ×6 at 0.2307 0.4614 0.7459
N ×6 at 0.1026 0.2052 0.9996
O ×6 at 0.7753 0.5506 0.7398
O ×6 at 0.5580 0.1160 0.9816
Volume 142.4 Å³ per formula unit, formation energy -9.19 eV per formula unit

C4H13NO6S2
Space group P2_1/c (No. 14), 104 atoms in the conventional cell
Cell: a = 7.004 Å, b = 14.443 Å, c = 12.057 Å, β = 124.88 °
H ×4 at 0.8850 0.9419 0.0259
H ×4 at 0.3102 0.7999 0.9669
H ×4 at 0.5554 0.7395 0.1057
H ×4 at 0.5910 0.8088 0.9974
H ×4 at 0.1513 0.7505 0.7382
H ×4 at 0.2770 0.6535 0.7096
H ×4 at 0.4346 0.7596 0.7715
H ×4 at 0.2191 0.5608 0.8534
H ×4 at 0.0941 0.6586 0.8809
H ×4 at 0.3343 0.5984 0.0219
H ×4 at 0.7181 0.6128 0.0673
H ×4 at 0.7536 0.6780 0.9546
H ×4 at 0.5971 0.5712 0.8999
C ×4 at 0.4719 0.7641 0.0027
C ×4 at 0.3118 0.7139 0.7722
C ×4 at 0.2533 0.6201 0.9178
C ×4 at 0.6390 0.6321 0.9627
S ×4 at 0.3200 0.9761 0.7918
S ×4 at 0.8726 0.9003 0.8528
N ×4 at 0.4187 0.6825 0.9137
O ×4 at 0.1411 0.9422 0.6597
O ×4 at 0.3421 0.0748 0.8084
O ×4 at 0.8641 0.8821 0.9788
O ×4 at 0.8931 0.8094 0.8121
O ×4 at 0.6602 0.9488 0.7525
O ×4 at 0.0790 0.9582 0.9030
Volume 250.2 Å³ per formula unit, formation energy -15.98 eV per formula unit


Crystal structure (±5 kJ/mol per atom)

### CH4N2O2S
Space group P-1 (No. 2), 40 atoms in the conventional cell
Cell: a = 7.817 Å, b = 7.902 Å, c = 7.987 Å, α = 60.65 °, β = 68.25 °, γ = 65.82 °
H ×2 at 0.4622 0.5190 0.8323; neighbours 1 O at 0.99 Å
H ×2 at 0.9678 0.9622 0.8057; neighbours 1 N at 1.02 Å
H ×2 at 0.7801 0.7808 0.9615; neighbours 1 N at 1.01 Å
H ×2 at 0.5549 0.8583 0.9089; neighbours 1 N at 1.01 Å
H ×2 at 0.2262 0.2920 0.4496; neighbours 1 N at 1.01 Å
H ×2 at 0.2174 0.0818 0.6737; neighbours 1 N at 1.01 Å
H ×2 at 0.7654 0.3715 0.4080; neighbours 1 N at 1.02 Å
H ×2 at 0.9673 0.4647 0.2972; neighbours 1 N at 1.01 Å
C ×2 at 0.7114 0.0546 0.7324; neighbours 2 N at 1.32–1.39 Å, 1 S at 1.67 Å
C ×2 at 0.9804 0.2137 0.5532; neighbours 3 N at 1.31–1.37 Å
S ×2 at 0.5425 0.2278 0.6059; neighbours 1 C at 1.67 Å
S ×2 at 0.2344 0.6577 0.0133; neighbours 4 O at 1.45–1.57 Å
N ×2 at 0.8918 0.0717 0.7013; neighbours 1 H at 1.02 Å, 2 C at 1.37–1.39 Å
N ×2 at 0.6828 0.8827 0.8778; neighbours 2 H at 1.01 Å, 1 C at 1.32 Å
N ×2 at 0.1531 0.1950 0.5620; neighbours 2 H at 1.01 Å, 1 C at 1.32 Å
N ×2 at 0.9009 0.3595 0.4059; neighbours 2 H at 1.01 Å, 1 C at 1.31 Å
O ×2 at 0.3003 0.5227 0.1974; neighbours 1 S at 1.46 Å
O ×2 at 0.0293 0.7003 0.0414; neighbours 1 S at 1.45 Å
O ×2 at 0.3217 0.5367 0.8790; neighbours 1 H at 0.99 Å, 1 S at 1.57 Å
O ×2 at 0.3011 0.8367 0.9093; neighbours 1 S at 1.45 Å
Volume 95.8 Å³ per formula unit, formation energy -573 kJ/mol